Crystal structures (calculated, machine-learned potential, ±3 kJ/mol per atom)

Cs2HgYCl6
Space group Fm-3m (No. 225), 40 atoms in the conventional cell
Cell: a = 10.929 Å
Cs ×8 at 0.2500 0.7500 0.7500; neighbours 12 Cl at 3.87 Å
Y ×4 at 0.5000 0.0000 0.0000; neighbours 6 Cl at 2.61 Å
Hg ×4 at 0.0000 0.0000 0.0000; neighbours 6 Cl at 2.86 Å
Cl ×24 at 0.2385 0.0000 0.5000; neighbours 1 Y at 2.61 Å, 1 Hg at 2.86 Å, 4 Cs at 3.87 Å
Volume 326.3 Å³ per formula unit, formation energy -1962 kJ/mol
Same arrangement of atoms: Rb2NaCeF6, K2LiErCl6, K2TlAgCl6, Rb2CuBiBr6

Cs2HoCl5
Space group Pnma (No. 62), 32 atoms in the conventional cell
Cell: a = 9.366 Å, b = 7.375 Å, c = 15.070 Å
Cs ×4 at 0.6686 0.7500 0.4159; neighbours 11 Cl at 3.50–4.41 Å
Cs ×4 at 0.9719 0.7500 0.7095; neighbours 10 Cl at 3.42–3.69 Å
Ho ×4 at 0.6829 0.7500 0.0665; neighbours 6 Cl at 2.55–2.71 Å
Cl ×4 at 0.5176 0.7500 0.2031; neighbours 1 Ho at 2.57 Å, 4 Cs at 3.50–3.73 Å
Cl ×8 at 0.8409 0.4907 0.1201; neighbours 1 Ho at 2.55 Å, 4 Cs at 3.55–3.68 Å
Cl ×4 at 0.7936 0.7500 0.9073; neighbours 1 Ho at 2.61 Å, 5 Cs at 3.42–4.41 Å
Cl ×4 at 0.5000 0.0000 0.0000; neighbours 2 Ho at 2.71 Å, 4 Cs at 3.67–3.83 Å
Volume 260.2 Å³ per formula unit, formation energy -1975 kJ/mol

Cs8Na4Y3HoCl24
Space group P4/mmm (No. 123), 40 atoms in the conventional cell
Cell: a = 7.507 Å, c = 21.234 Å
Cs ×4 at 0.0000 0.5000 0.3750; neighbours 12 Cl at 3.75 Å
Cs ×4 at 0.5000 0.0000 0.1252; neighbours 12 Cl at 3.75 Å
Na ×2 at 0.0000 0.0000 0.2500; neighbours 6 Cl at 2.70 Å
Na ×1 at 0.5000 0.5000 0.0000; neighbours 6 Cl at 2.70 Å
Na ×1 at 0.5000 0.5000 0.5000; neighbours 6 Cl at 2.70 Å
Y ×2 at 0.5000 0.5000 0.7501; neighbours 6 Cl at 2.61 Å
Y ×1 at 0.0000 0.0000 0.5000; neighbours 6 Cl at 2.61 Å
Ho ×1 at 0.0000 0.0000 0.0000; neighbours 6 Cl at 2.60 Å
Cl ×2 at 0.0000 0.0000 0.3772; neighbours 1 Y at 2.61 Å, 1 Na at 2.70 Å, 4 Cs at 3.75 Å
Cl ×2 at 0.5000 0.5000 0.1271; neighbours 1 Y at 2.61 Å, 1 Na at 2.70 Å, 4 Cs at 3.75 Å
Cl ×2 at 0.0000 0.0000 0.8774; neighbours 1 Ho at 2.60 Å, 1 Na at 2.70 Å, 4 Cs at 3.75 Å
Cl ×2 at 0.5000 0.5000 0.6273; neighbours 1 Y at 2.61 Å, 1 Na at 2.70 Å, 4 Cs at 3.75 Å
Cl ×8 at 0.2544 0.7456 0.2499; neighbours 1 Y at 2.61 Å, 1 Na at 2.70 Å, 4 Cs at 3.75 Å
Cl ×4 at 0.7548 0.2452 0.0000; neighbours 1 Ho at 2.60 Å, 1 Na at 2.71 Å, 4 Cs at 3.76 Å
Cl ×4 at 0.7544 0.2456 0.5000; neighbours 1 Y at 2.61 Å, 1 Na at 2.70 Å, 4 Cs at 3.75 Å
Volume 1196.8 Å³ per formula unit, formation energy -9676 kJ/mol

CsKICl
Space group P4/mmm (No. 123), 4 atoms in the conventional cell
Cell: a = 4.877 Å, c = 7.298 Å
Cs ×1 at 0.0000 0.0000 0.5000; neighbours 4 Cl at 3.45 Å, 2 I at 3.65 Å
K ×1 at 0.5000 0.5000 0.0000; neighbours 4 I at 3.45 Å, 2 Cl at 3.65 Å
I ×1 at 0.0000 0.0000 0.0000; neighbours 4 K at 3.45 Å, 2 Cs at 3.65 Å
Cl ×1 at 0.5000 0.5000 0.5000; neighbours 4 Cs at 3.45 Å, 2 K at 3.65 Å
Volume 173.6 Å³ per formula unit, formation energy -753 kJ/mol
Same arrangement of atoms: CeUCN, AgBiTeSe, PrSmSeS

CsLiICl
Space group P4/mmm (No. 123), 4 atoms in the conventional cell
Cell: a = 4.562 Å, c = 7.368 Å
Cs ×1 at 0.5000 0.5000 0.5000; neighbours 4 Cl at 3.23 Å, 2 I at 3.68 Å
Li ×1 at 0.0000 0.0000 0.0000; neighbours 4 I at 3.23 Å
I ×1 at 0.5000 0.5000 0.0000; neighbours 4 Li at 3.23 Å, 2 Cs at 3.68 Å
Cl ×1 at 0.0000 0.0000 0.5000; neighbours 4 Cs at 3.23 Å
Volume 153.4 Å³ per formula unit, formation energy -643 kJ/mol
Same arrangement of atoms: KLiICl

Cs2PbI2Cl2
Space group I4/mmm (No. 139), 14 atoms in the conventional cell
Cell: a = 5.606 Å, c = 18.764 Å
Cs ×4 at 0.5000 0.5000 0.8708; neighbours 4 Cl at 3.71 Å, 5 I at 3.78–4.03 Å
Pb ×2 at 0.0000 0.0000 0.0000; neighbours 4 Cl at 2.80 Å, 2 I at 3.17 Å
I ×4 at 0.5000 0.5000 0.6691; neighbours 1 Pb at 3.17 Å, 5 Cs at 3.78–4.03 Å
Cl ×4 at 0.0000 0.5000 0.0000; neighbours 2 Pb at 2.80 Å, 4 Cs at 3.71 Å
Volume 294.8 Å³ per formula unit, formation energy -1079 kJ/mol